# Relaxed crystal structures (computed, ±5 kJ/mol per atom)

LiCoC2O6
Space group Pc (No. 7), 40 atoms in the conventional cell
Cell: a = 4.898 Å, b = 11.310 Å, c = 8.749 Å, β = 122.67 °
Li ×2; neighbours 5 O at 1.97–2.32 Å
Li ×2; neighbours 5 O at 1.91–2.16 Å
Co ×2; neighbours 6 O at 1.86–2.27 Å
Co ×2; neighbours 6 O at 1.87–2.26 Å
C ×2; neighbours 3 O at 1.26–1.33 Å
C ×2; neighbours 3 O at 1.25–1.34 Å
C ×2; neighbours 3 O at 1.26–1.29 Å
C ×2; neighbours 3 O at 1.25–1.29 Å
O ×2; neighbours 1 C at 1.33 Å, 1 Co at 1.87 Å, 1 Li at 2.07 Å
O ×2; neighbours 1 C at 1.34 Å, 1 Co at 1.86 Å, 1 Li at 2.07 Å
O ×2; neighbours 1 C at 1.29 Å, 1 Co at 1.91 Å, 1 Li at 1.97 Å
O ×2; neighbours 1 C at 1.29 Å, 1 Co at 1.87 Å, 1 Li at 2.06 Å
O ×2; neighbours 1 C at 1.26 Å, 1 Li at 1.99 Å, 1 Co at 2.15 Å
O ×2; neighbours 1 C at 1.25 Å, 1 Li at 1.91 Å, 1 Co at 2.26 Å
O ×2; neighbours 1 C at 1.26 Å, 1 Li at 2.12 Å, 1 Co at 2.24 Å
O ×2; neighbours 1 C at 1.25 Å, 1 Li at 2.16 Å, 1 Co at 2.27 Å
O ×2; neighbours 1 C at 1.28 Å, 1 Co at 1.88 Å
O ×2; neighbours 1 C at 1.28 Å, 1 Co at 1.89 Å
O ×2; neighbours 1 C at 1.28 Å, 1 Co at 1.87 Å, 1 Li at 2.32 Å
O ×2; neighbours 1 C at 1.29 Å, 1 Co at 1.88 Å, 1 Li at 2.13 Å
Volume 102.0 Å³ per formula unit, formation energy -1430 kJ/mol

NaW6CCl18
Space group P6_3/m (No. 176), 52 atoms in the conventional cell
Cell: a = 8.883 Å, c = 17.451 Å
Na ×2; neighbours 6 Cl at 2.81 Å
W ×12; neighbours 1 C at 2.14 Å, 5 Cl at 2.38–2.43 Å, 2 W at 2.69 Å
C ×2; neighbours 6 W at 2.14 Å
Cl ×12; neighbours 1 W at 2.43 Å, 1 Na at 2.81 Å
Cl ×6; neighbours 2 W at 2.43 Å
Cl ×6; neighbours 2 W at 2.43 Å
Cl ×12; neighbours 2 W at 2.38 Å
Volume 596.2 Å³ per formula unit, formation energy -2610 kJ/mol
Same arrangement of atoms: AgW6CCl18, LiW6CCl18

LuPd
Space group Pm-3m (No. 221), 2 atoms in the conventional cell
Cell: a = 3.399 Å
Lu ×1; neighbours 8 Pd at 2.94 Å, 6 Lu at 3.40 Å
Pd ×1; neighbours 8 Lu at 2.94 Å, 6 Pd at 3.40 Å
Volume 39.3 Å³ per formula unit, formation energy -186 kJ/mol
Same arrangement of atoms: VMn, NiAl, CoNi, HfIr